Crystal structures (calculated, ±5 kJ/mol per atom)

### K2CaH8N12O4
Space group Ccce (No. 68), 108 atoms in the conventional cell, origin choice 2
Cell: a = 10.823 Å, b = 18.608 Å, c = 6.050 Å
K ×8 at 0.5000 0.5821 0.7500; neighbours 10 N at 2.79–3.43 Å, 2 O at 2.88 Å
Ca ×4 at 0.5000 0.2500 0.7500; neighbours 4 O at 2.44 Å, 4 N at 2.62 Å
H ×16 at 0.2940 0.3367 0.9102; neighbours 1 O at 0.97 Å
H ×16 at 0.3674 0.3923 0.7749; neighbours 1 O at 0.98 Å
N ×16 at 0.3416 0.4658 0.5821; neighbours 1 N at 1.18 Å, 2 K at 2.79–2.94 Å
N ×8 at 0.7500 0.0000 0.5832; neighbours 2 N at 1.18 Å, 2 K at 3.27 Å
N ×16 at 0.1300 0.2113 0.5960; neighbours 1 N at 1.18 Å, 1 Ca at 2.62 Å, 1 K at 2.94 Å
N ×8 at 0.6306 0.2500 0.2500; neighbours 2 N at 1.18 Å, 2 K at 3.43 Å
O ×16 at 0.3781 0.3522 0.8784; neighbours 2 H at 0.97 Å, 1 Ca at 2.44 Å, 1 K at 2.88 Å
Volume 304.6 Å³ per formula unit, formation energy -1345 kJ/mol

---

### KCaNi2H3Se2O10
Space group P1 (No. 1), 19 atoms in the conventional cell
Cell: a = 5.832 Å, b = 6.192 Å, c = 7.170 Å, α = 101.86 °, β = 109.21 °, γ = 101.32 °
K ×1 at 0.7483 0.2333 0.5203; neighbours 11 O at 2.69–3.47 Å
Ca ×1 at 0.1703 0.8588 0.4710; neighbours 7 O at 2.30–2.60 Å
Ni ×1 at 0.4929 0.9482 0.0204; neighbours 5 O at 2.01–2.25 Å
Ni ×1 at 0.1471 0.6035 0.0610; neighbours 4 O at 1.89–1.98 Å
H ×1 at 0.3213 0.5184 0.7633; neighbours 1 O at 0.97 Å
H ×1 at 0.7342 0.3791 0.1452; neighbours 1 O at 0.98 Å
H ×1 at 0.4739 0.3848 0.9932; neighbours 1 O at 0.98 Å
Se ×1 at 0.1429 0.2230 0.2552; neighbours 3 O at 1.69–1.79 Å
Se ×1 at 0.8139 0.7901 0.7249; neighbours 4 O at 1.63–1.66 Å
O ×1 at 0.2767 0.2658 0.5120; neighbours 1 Se at 1.69 Å, 1 Ca at 2.41 Å, 2 K at 2.78–3.07 Å
O ×1 at 0.7541 0.6667 0.4839; neighbours 1 Se at 1.63 Å, 1 Ca at 2.52 Å, 2 K at 2.74–3.47 Å
O ×1 at 0.0398 0.4772 0.2615; neighbours 1 Se at 1.79 Å, 1 Ni at 1.98 Å, 1 Ca at 2.35 Å, 1 K at 3.29 Å
O ×1 at 0.8716 0.0190 0.2122; neighbours 1 Se at 1.71 Å, 1 Ni at 2.08 Å, 1 Ca at 2.60 Å, 1 K at 2.72 Å
O ×1 at 0.8217 0.5967 0.8511; neighbours 1 Se at 1.64 Å, 1 Ni at 1.98 Å, 1 K at 2.76 Å
O ×1 at 0.0910 0.9837 0.8049; neighbours 1 Se at 1.65 Å, 1 Ca at 2.58 Å, 1 K at 3.22 Å
O ×1 at 0.3573 0.6002 0.9048; neighbours 1 H at 0.97 Å, 2 Ni at 1.91–2.03 Å
O ×1 at 0.5545 0.2908 0.0743; neighbours 2 H at 0.98 Å, 1 Ni at 2.01 Å, 1 K at 3.14 Å
O ×1 at 0.3406 0.9060 0.2298; neighbours 2 Ni at 1.89–2.01 Å, 1 Ca at 2.30 Å, 1 K at 2.69 Å
O ×1 at 0.5952 0.9191 0.7419; neighbours 1 Se at 1.66 Å, 1 Ni at 2.25 Å, 1 Ca at 2.49 Å, 1 K at 2.94 Å
Volume 229.3 Å³ per formula unit, formation energy -2484 kJ/mol

---

### KCaNi2H3Se2O10
Space group P1 (No. 1), 19 atoms in the conventional cell
Cell: a = 6.021 Å, b = 6.759 Å, c = 7.070 Å, α = 68.25 °, β = 82.61 °, γ = 66.37 °
K ×1 at 0.5873 0.9223 0.5426; neighbours 8 O at 2.69–3.47 Å
Ca ×1 at 0.1561 0.2592 0.1592; neighbours 7 O at 2.29–2.54 Å
Ni ×1 at 0.5390 0.4498 0.0060; neighbours 5 O at 1.90–2.05 Å
Ni ×1 at 0.6209 0.8895 0.0668; neighbours 4 O at 1.79–2.11 Å
H ×1 at 0.7073 0.5051 0.2484; neighbours 1 O at 0.97 Å
H ×1 at 0.1922 0.5742 0.7192; neighbours 1 O at 1.01 Å
H ×1 at 0.0825 0.7142 0.8607; neighbours 1 O at 0.98 Å
Se ×1 at 0.9166 0.1923 0.7278; neighbours 4 O at 1.62–1.67 Å
Se ×1 at 0.1473 0.7288 0.2784; neighbours 3 O at 1.65–1.72 Å
O ×1 at 0.9889 0.2156 0.4932; neighbours 1 Se at 1.62 Å, 1 Ca at 2.41 Å, 1 K at 3.33 Å
O ×1 at 0.0538 0.6566 0.5149; neighbours 1 Se at 1.65 Å, 1 K at 2.69 Å
O ×1 at 0.8241 0.9728 0.8136; neighbours 1 Se at 1.67 Å, 1 Ni at 2.06 Å, 1 K at 2.72 Å
O ×1 at 0.6986 0.4312 0.7380; neighbours 1 Se at 1.64 Å, 1 Ni at 2.03 Å, 1 K at 2.90 Å
O ×1 at 0.3507 0.8467 0.2828; neighbours 1 Se at 1.72 Å, 1 Ni at 2.11 Å, 1 Ca at 2.40 Å, 1 K at 2.76 Å
O ×1 at 0.3358 0.4709 0.2584; neighbours 1 Se at 1.70 Å, 1 Ni at 2.05 Å, 1 Ca at 2.43 Å, 1 K at 3.29 Å
O ×1 at 0.7557 0.5572 0.1078; neighbours 1 H at 0.97 Å, 2 Ni at 1.98–2.03 Å, 1 Ca at 2.41 Å
O ×1 at 0.2118 0.5685 0.8607; neighbours 2 H at 0.98–1.01 Å, 1 Ni at 2.05 Å, 1 Ca at 2.46 Å
O ×1 at 0.1492 0.1254 0.8686; neighbours 1 Se at 1.64 Å, 1 Ca at 2.54 Å, 1 K at 3.47 Å
O ×1 at 0.5685 0.1377 0.1303; neighbours 2 Ni at 1.79–1.90 Å, 1 Ca at 2.29 Å, 1 K at 2.73 Å
Volume 244.8 Å³ per formula unit, formation energy -2496 kJ/mol